## Polymorphs of YbAg3 (computed, ±3 kJ/mol)

1) Fm-3m, 80.7 Å³ per formula unit, energy above the lowest 4.1 kJ/mol
   Yb: 14 Ag at 2.97–3.43 Å
   Ag: 10 Ag at 2.97–3.43 Å, 4 Yb at 2.97 Å
   Ag: 8 Ag at 2.97 Å, 6 Yb at 3.43 Å

2) P6_3/mmc, 81.6 Å³ per formula unit, energy above the lowest 0.0 kJ/mol
   Yb: 12 Ag at 3.10 Å, 6 Yb at 4.34 Å
   Ag: 8 Ag at 2.88–3.34 Å, 4 Yb at 3.10 Å

## Polymorphs of YbAg (±7 meV/atom)

A) Pnma, 52.1 Å³ per formula unit, energy above the lowest 0 meV/atom; a = 7.545 Å, b = 4.633 Å, c = 5.957 Å
   Yb (0.321, 0.250, 0.864): 7 Ag at 3.15–3.17 Å, 10 Yb at 3.91–4.63 Å
   Ag (0.038, 0.750, 0.865): 2 Ag at 2.88 Å, 7 Yb at 3.15–3.17 Å
B) Pm-3m, 48.6 Å³ per formula unit, energy above the lowest 5 meV/atom; a = 3.650 Å
   Yb (0.000, 0.000, 0.000): 8 Ag at 3.16 Å, 6 Yb at 3.65 Å
   Ag (0.500, 0.500, 0.500): 8 Yb at 3.16 Å

## Polymorphs of AgYbS2

a) R-3m, 82.0 Å³ per formula unit, relative energy 5 meV/atom; a = 3.916 Å, c = 18.517 Å
   Yb (0.333, 0.667, 0.167): 6 S at 2.69 Å
   Ag (0.000, 0.000, 0.000): 6 S at 2.79 Å
   S (0.667, 0.333, 0.088): 3 Yb at 2.69 Å, 3 Ag at 2.79 Å

b) I4_1/amd, 82.8 Å³ per formula unit, relative energy 0 meV/atom; a = 5.354 Å, c = 11.550 Å; origin choice 2
   Yb (0.000, 0.750, 0.125): 6 S at 2.68 Å
   Ag (0.500, 0.750, 0.875): 6 S at 2.69–3.10 Å
   S (0.500, 0.750, 0.143): 3 Yb at 2.68 Å, 3 Ag at 2.69–3.10 Å

c) P4/mmm, 80.2 Å³ per formula unit, relative energy 91 meV/atom; a = 3.877 Å, c = 5.333 Å
   Yb (0.000, 0.000, 0.500): 6 S at 2.67–2.74 Å
   Ag (0.500, 0.500, 0.000): 6 S at 2.67–2.74 Å
   S (0.500, 0.500, 0.500): 2 Ag at 2.67 Å, 4 Yb at 2.74 Å
   S (0.000, 0.000, 0.000): 2 Yb at 2.67 Å, 4 Ag at 2.74 Å